# Relaxed crystal structure (computed, machine-learned potential, ±0.05 eV per atom)

CeNi2Sn2
Space group I4/mmm (No. 139), 10 atoms in the conventional cell
Cell: a = 4.400 Å, c = 10.336 Å
Ce ×2; neighbours 8 Ni at 3.39 Å, 10 Sn at 3.42–3.76 Å, 4 Ce at 4.40 Å
Ni ×4; neighbours 4 Sn at 2.49 Å, 4 Ce at 3.39 Å
Sn ×4; neighbours 4 Ni at 2.49 Å, 1 Sn at 2.82 Å, 5 Ce at 3.42–3.76 Å
Volume 100.0 Å³ per formula unit, formation energy -3.09 eV per formula unit
Same arrangement of atoms: YIr2Si2, TmPt2Si2